Polymorphs of Sr5U5O19 (computed, ±19 kJ/mol)

1) Cm, 415.1 Å³ per formula unit, energy above the lowest 88.5 kJ/mol; a = 12.520 Å, b = 3.955 Å, c = 17.063 Å, β = 100.7 °
   Sr: 7 to 8 O at 2.46–2.86 Å
   U: 6 to 8 O at 1.95–2.72 Å
   O: 1 to 3 U at 1.95–2.72 Å, 1 to 3 Sr at 2.46–2.86 Å

2) P1, 417.3 Å³ per formula unit, energy above the lowest 0.0 kJ/mol; a = 6.823 Å, b = 7.654 Å, c = 8.644 Å, α = 99.5 °, β = 97.5 °, γ = 107.3 °
   Sr: 7 to 8 O at 2.44–2.84 Å
   U: 7 to 8 O at 1.96–3.03 Å
   O: 1 to 3 U at 1.96–3.03 Å, 1 to 3 Sr at 2.44–2.84 Å

---

Polymorphs of SrU2S5 (±1.2 kcal/mol)

A) Pnma, 177.9 Å³ per formula unit, energy above the lowest 37.6 kcal/mol; a = 12.236 Å, b = 7.955 Å, c = 7.312 Å
   Sr (0.505, 0.250, 0.072): 8 S at 2.79–3.76 Å
   U (0.819, 0.000, 0.009): 8 S at 2.65–2.99 Å
   S (0.783, 0.250, 0.290): 4 U at 2.85–2.89 Å, 2 Sr at 2.90–3.76 Å
   S (0.685, 0.250, 0.811): 1 Sr at 2.90 Å, 4 U at 2.96–2.98 Å
   S (0.499, 0.250, 0.478): 4 U at 2.97–2.99 Å, 1 Sr at 2.97 Å
   S (0.621, 0.540, 0.163): 2 U at 2.65–2.69 Å, 2 Sr at 2.79–2.85 Å
B) P2_1/c, 178.5 Å³ per formula unit, energy above the lowest 0.0 kcal/mol; a = 8.234 Å, b = 7.412 Å, c = 11.699 Å, β = 90.4 °
   Sr (0.508, 0.546, 0.329): 9 S at 2.96–3.59 Å
   U (0.002, 0.520, 0.321): 8 S at 2.76–2.97 Å
   U (0.250, 0.571, 0.009): 8 S at 2.65–3.66 Å
   S (0.042, 0.161, 0.400): 4 U at 2.72–2.83 Å
   S (0.217, 0.955, 0.002): 3 U at 2.76–2.86 Å, 2 Sr at 3.07–3.14 Å
   S (0.224, 0.333, 0.188): 3 U at 2.75–2.97 Å, 2 Sr at 3.08–3.26 Å
   S (0.234, 0.807, 0.284): 4 U at 2.78–3.66 Å, 2 Sr at 3.02–3.07 Å
   S (0.540, 0.677, 0.081): 2 U at 2.65–2.73 Å, 3 Sr at 2.96–3.59 Å

---

Crystal structure (±4 kJ/mol per atom)

### Sr3UO6
Space group P2_1/c (No. 14), 20 atoms in the conventional cell
Cell: a = 5.976 Å, b = 6.217 Å, c = 10.407 Å, β = 124.56 °
Sr ×2 at 0.0000 0.5000 0.5000
Sr ×4 at 0.2285 0.0516 0.7438
U ×2 at 0.5000 0.5000 0.0000
O ×4 at 0.3931 0.0610 0.2747
O ×4 at 0.1672 0.3235 0.9494
O ×4 at 0.7491 0.2263 0.0757
Volume 159.2 Å³ per formula unit, formation energy −3286 kJ/mol